# Polymorphs of KNa2NiO2 (computed, from a machine-learned potential, ±4 kJ/mol)

A) I4mm, 100.3 Å³ per formula unit, relative energy 2.9 kJ/mol; a = 4.390 Å, c = 10.411 Å
   K: 5 O at 2.77–3.30 Å
   Na: 4 O at 2.27–2.44 Å
   Ni: 2 O at 1.77 Å
   O: 1 Ni at 1.77 Å, 4 Na at 2.27–2.44 Å, 1 to 4 K at 2.77–3.30 Å

B) C2/m, 99.3 Å³ per formula unit, relative energy 0.0 kJ/mol; a = 10.534 Å, b = 6.168 Å, c = 12.223 Å, β = 90.1 °
   K: 5 O at 2.76–3.25 Å
   Na: 4 O at 2.34–2.38 Å
   Ni: 2 O at 1.77 Å
   O: 1 Ni at 1.77 Å, 4 Na at 2.34–2.38 Å, 2 to 3 K at 2.76–3.25 Å


# Polymorphs of KNa3Al4Si4O16 (±7 meV/atom)

a) P1, 358.8 Å³ per formula unit, energy above the lowest 13 meV/atom; a = 8.366 Å, b = 9.847 Å, c = 9.944 Å, α = 61.2 °, β = 89.7 °, γ = 89.7 °
   K: 11 O at 2.78–3.54 Å
   Na: 6 to 8 O at 2.29–3.03 Å
   Al: 4 O at 1.71–1.79 Å
   Si: 4 O at 1.59–1.66 Å
   O: 0 to 2 Si at 1.59–1.66 Å, 1 to 2 Na at 2.29–3.03 Å, 0 to 2 K at 2.78–3.54 Å, 0 to 2 Al at 1.71–1.79 Å

b) P6_3, 356.4 Å³ per formula unit, energy above the lowest 0 meV/atom; a = 9.922 Å, c = 8.359 Å
   K: 12 O at 2.93–3.53 Å
   Na: 8 O at 2.48–2.88 Å
   Al: 4 O at 1.72–1.74 Å
   Si: 4 O at 1.60–1.62 Å
   O: 1 Si at 1.60–1.62 Å, 1 Al at 1.72–1.74 Å, 1 to 3 Na at 2.48–2.88 Å, 0 to 2 K at 2.93–3.53 Å

c) P6_3, 391.2 Å³ per formula unit, energy above the lowest 795 meV/atom; a = 9.659 Å, c = 9.682 Å
   K: 6 O at 2.62–2.68 Å
   Na: 5 O at 2.29–2.78 Å
   Al: 3 to 4 O at 1.71–1.81 Å
   Si: 3 to 4 O at 1.60–1.72 Å
   O: 0 to 1 Si at 1.60–1.72 Å, 0 to 1 Al at 1.71–1.81 Å, 0 to 3 Na at 2.29–2.78 Å, 0 to 1 O at 1.48 Å, 0 to 1 K at 2.62–2.68 Å